Relaxed crystal structure (computed, ±3 kJ/mol per atom)

Sr3ZnRhO6
Space group C2/c (No. 15), 44 atoms in the conventional cell
Cell: a = 9.332 Å, b = 9.574 Å, c = 6.553 Å, β = 93.60 °
Sr ×8 at 0.6807 0.5672 0.3839; neighbours 8 O at 2.46–2.70 Å
Sr ×4 at 0.0000 0.6154 0.7500; neighbours 8 O at 2.48–2.71 Å
Zn ×4 at 0.5000 0.7477 0.7500; neighbours 6 O at 2.09–2.28 Å
Rh ×4 at 0.2500 0.7500 0.5000; neighbours 6 O at 1.97–2.04 Å
O ×8 at 0.9417 0.8466 0.9690; neighbours 1 Rh at 2.04 Å, 1 Zn at 2.09 Å, 4 Sr at 2.47–2.71 Å
O ×8 at 0.7677 0.8166 0.2854; neighbours 1 Rh at 1.97 Å, 1 Zn at 2.28 Å, 4 Sr at 2.46–2.70 Å
O ×8 at 0.8703 0.5878 0.0937; neighbours 1 Rh at 1.99 Å, 1 Zn at 2.20 Å, 4 Sr at 2.48–2.68 Å
Volume 146.1 Å³ per formula unit, formation energy -2470 kJ/mol

* * *

Relaxed crystal structures

RhTaO4
Space group Cmmm (No. 65), 12 atoms in the conventional cell
Cell: a = 6.487 Å, b = 6.546 Å, c = 3.109 Å
Ta ×2 at 0.5000 0.5000 0.5000; neighbours 6 O at 1.96–2.00 Å
Rh ×2 at 0.5000 0.0000 0.0000; neighbours 6 O at 2.02 Å
O ×4 at 0.5000 0.3085 0.0000; neighbours 2 Ta at 2.00 Å, 1 Rh at 2.02 Å
O ×4 at 0.3016 0.0000 0.5000; neighbours 1 Ta at 1.96 Å, 2 Rh at 2.02 Å
Volume 66.0 Å³ per formula unit, formation energy -1227 kJ/mol

---

RhTaO4
Space group I4_1md (No. 109), 24 atoms in the conventional cell
Cell: a = 6.647 Å, c = 6.017 Å
Ta ×4 at 0.5000 0.5000 0.2607; neighbours 6 O at 1.92–2.02 Å
Rh ×4 at 0.0000 0.0000 0.2486; neighbours 6 O at 1.99–2.05 Å
O ×8 at 0.0000 0.7007 0.2393; neighbours 1 Ta at 1.92 Å, 2 Rh at 1.99–2.05 Å
O ×8 at 0.0000 0.6967 0.7562; neighbours 2 Ta at 2.01 Å, 1 Rh at 2.03 Å
Volume 66.5 Å³ per formula unit, formation energy -1251 kJ/mol

---

TbRhO3
Space group Pnma (No. 62), 20 atoms in the conventional cell
Cell: a = 5.749 Å, b = 7.576 Å, c = 5.224 Å
Tb ×4 at 0.0825 0.7500 0.4713; neighbours 9 O at 2.23–3.22 Å
Rh ×4 at 0.5000 0.5000 0.5000; neighbours 6 O at 2.03–2.06 Å
O ×8 at 0.6913 0.4406 0.8219; neighbours 2 Rh at 2.05 Å, 3 Tb at 2.27–2.66 Å
O ×4 at 0.5485 0.2500 0.3725; neighbours 2 Rh at 2.03 Å, 3 Tb at 2.23–3.22 Å
Volume 56.9 Å³ per formula unit, formation energy -1179 kJ/mol

---

RhVO4
Space group Cmm2 (No. 35), 12 atoms in the conventional cell
Cell: a = 6.189 Å, b = 6.479 Å, c = 3.030 Å
V ×2 at 0.5000 0.5000 0.0938; neighbours 6 O at 1.73–2.23 Å
Rh ×2 at 0.5000 0.0000 0.4803; neighbours 6 O at 1.98 Å
O ×4 at 0.7084 0.0000 0.9787; neighbours 1 V at 1.84 Å, 2 Rh at 1.99 Å
O ×4 at 0.5000 0.3060 0.4848; neighbours 2 V at 1.73–2.23 Å, 1 Rh at 1.98 Å
Volume 60.7 Å³ per formula unit, formation energy -988 kJ/mol